Relaxed crystal structures (computed, ±0.7 kcal/mol per atom)

Mn2InO5
Space group Pbam (No. 55), 32 atoms in the conventional cell
Cell: a = 7.612 Å, b = 7.957 Å, c = 5.593 Å
Mn ×4 at 0.0000 0.5000 0.7562; neighbours 6 O at 1.86–1.92 Å, 1 Mn at 2.73 Å
Mn ×4 at 0.1052 0.8435 0.0000; neighbours 6 O at 1.87–2.63 Å
In ×4 at 0.1544 0.1454 0.5000; neighbours 8 O at 2.13–2.95 Å
O ×4 at 0.0000 0.0000 0.7627; neighbours 2 Mn at 1.99 Å, 2 In at 2.21 Å
O ×8 at 0.1410 0.6912 0.7506; neighbours 2 Mn at 1.86 Å, 2 In at 2.13–2.95 Å
O ×4 at 0.1430 0.4159 0.5000; neighbours 2 Mn at 1.92 Å, 2 In at 2.15–2.39 Å
O ×4 at 0.1295 0.3985 0.0000; neighbours 4 Mn at 1.87–2.63 Å
Volume 84.7 Å³ per formula unit, formation energy -357 kcal/mol

---

Mn11In25O48
Space group Cm (No. 8), 168 atoms in the conventional cell
Cell: a = 11.039 Å, b = 19.119 Å, c = 11.040 Å, β = 109.48 °
Mn ×4 at 0.8333 0.3332 0.4995; neighbours 4 O at 2.09 Å
Mn ×4 at 0.2082 0.3333 0.6248; neighbours 4 O at 2.09 Å
Mn ×4 at 0.7085 0.3333 0.1252; neighbours 4 O at 2.09 Å
Mn ×2 at 0.3329 0.5000 0.4996; neighbours 4 O at 2.09 Å
Mn ×2 at 0.8338 0.5000 0.0003; neighbours 4 O at 2.09 Å
Mn ×4 at 0.8333 0.1668 0.0005; neighbours 4 O at 2.09 Å
Mn ×2 at 0.2082 0.5000 0.1252; neighbours 4 O at 2.09 Å
In ×4 at 0.0194 0.0835 0.8140; neighbours 6 O at 2.16–2.21 Å
In ×4 at 0.7720 0.3323 0.8139; neighbours 6 O at 2.16–2.21 Å
In ×2 at 0.7083 0.5000 0.6250; neighbours 4 O at 2.08 Å
In ×4 at 0.0226 0.4158 0.8139; neighbours 6 O at 2.16–2.21 Å
In ×4 at 0.0194 0.0842 0.3109; neighbours 6 O at 2.16–2.21 Å
In ×4 at 0.0209 0.2498 0.8125; neighbours 6 O at 2.17 Å
In ×2 at 0.0225 0.5000 0.5614; neighbours 6 O at 2.16–2.21 Å
In ×2 at 0.5207 0.5000 0.0628; neighbours 6 O at 2.17 Å
In ×2 at 0.7719 0.5000 0.3107; neighbours 6 O at 2.16–2.21 Å
In ×2 at 0.2706 0.5000 0.8126; neighbours 6 O at 2.17 Å
In ×4 at 0.0194 0.1677 0.5614; neighbours 6 O at 2.16–2.21 Å
In ×4 at 0.0210 0.5835 0.3122; neighbours 6 O at 2.17 Å
In ×4 at 0.0208 0.2502 0.3123; neighbours 6 O at 2.17 Å
In ×4 at 0.2704 0.3332 0.3123; neighbours 6 O at 2.17 Å
In ×4 at 0.0210 0.3332 0.0628; neighbours 6 O at 2.17 Å
O ×2 at 0.6319 0.5000 0.9324; neighbours 1 Mn at 2.10 Å, 3 In at 2.17 Å
O ×4 at 0.6417 0.5888 0.6917; neighbours 4 In at 2.08–2.21 Å
O ×4 at 0.9013 0.2557 0.9333; neighbours 1 Mn at 2.09 Å, 3 In at 2.16 Å
O ×4 at 0.9002 0.4106 0.9319; neighbours 1 Mn at 2.10 Å, 3 In at 2.17 Å
O ×4 at 0.1325 0.3327 0.9333; neighbours 1 Mn at 2.09 Å, 3 In at 2.16 Å
O ×4 at 0.9002 0.3336 0.7013; neighbours 1 Mn at 2.10 Å, 3 In at 2.17 Å
O ×2 at 0.9083 0.5000 0.6916; neighbours 4 In at 2.08–2.21 Å
O ×2 at 0.6417 0.5000 0.4251; neighbours 4 In at 2.08–2.21 Å
O ×2 at 0.1402 0.5000 0.9231; neighbours 1 Mn at 2.10 Å, 3 In at 2.17 Å
O ×4 at 0.9102 0.1663 0.6920; neighbours 1 Mn at 2.10 Å, 3 In at 2.17 Å
O ×4 at 0.1415 0.1662 0.9231; neighbours 1 Mn at 2.10 Å, 3 In at 2.16 Å
O ×4 at 0.6413 0.5770 0.1929; neighbours 1 Mn at 2.10 Å, 3 In at 2.17 Å
O ×4 at 0.1405 0.5771 0.6920; neighbours 1 Mn at 2.10 Å, 3 In at 2.17 Å
O ×4 at 0.1414 0.2434 0.6920; neighbours 1 Mn at 2.10 Å, 3 In at 2.17 Å
O ×4 at 0.3996 0.4229 0.9337; neighbours 1 Mn at 2.09 Å, 3 In at 2.16 Å
O ×4 at 0.9001 0.5769 0.4332; neighbours 1 Mn at 2.10 Å, 3 In at 2.17 Å
O ×4 at 0.8999 0.2442 0.4322; neighbours 1 Mn at 2.09 Å, 3 In at 2.16 Å
O ×4 at 0.1318 0.1663 0.4333; neighbours 1 Mn at 2.10 Å, 3 In at 2.17 Å
O ×2 at 0.4010 0.5000 0.7015; neighbours 1 Mn at 2.10 Å, 3 In at 2.17 Å
O ×2 at 0.9012 0.5000 0.2008; neighbours 1 Mn at 2.09 Å, 3 In at 2.16 Å
O ×2 at 0.1324 0.5000 0.4321; neighbours 1 Mn at 2.09 Å, 3 In at 2.16 Å
O ×4 at 0.8999 0.1672 0.2011; neighbours 1 Mn at 2.09 Å, 3 In at 2.16 Å
O ×4 at 0.9095 0.3335 0.1919; neighbours 1 Mn at 2.09 Å, 3 In at 2.17 Å
O ×4 at 0.1413 0.3334 0.4239; neighbours 1 Mn at 2.09 Å, 3 In at 2.17 Å
O ×4 at 0.1415 0.5895 0.1919; neighbours 1 Mn at 2.09 Å, 3 In at 2.17 Å
O ×4 at 0.1411 0.2559 0.1922; neighbours 1 Mn at 2.09 Å, 3 In at 2.17 Å
O ×4 at 0.4013 0.5894 0.4333; neighbours 1 Mn at 2.10 Å, 3 In at 2.17 Å
O ×2 at 0.4102 0.5000 0.1932; neighbours 1 Mn at 2.10 Å, 3 In at 2.16 Å
Volume 1098.4 Å³ per formula unit, formation energy -3771 kcal/mol